Lowest-energy products of mixtures of solids, 0 K (calculated)

Nd2Se3 + PbSe: no products of lower energy found

RbI + 2 BaI2 → RbBa2I5
Formation energies (kJ/mol): RbI -333.5; BaI2 -610.2; RbBa2I5 -1562.0.
ΔE = 1×(-1562.0) − 1×(-333.5) − 2×(-610.2) ≈ -8 ± 6 kJ/mol

NdF3 + Sn: no products of lower energy found

5 CuS + 5 Pt → PtCu3 + Cu2S + 4 PtS
Formation energies (kJ/mol): CuS -54; Pt 0; PtCu3 -57; Cu2S -80; PtS -79.
ΔE = 1×(-57) + 1×(-80) + 4×(-79) − 5×(-54) − 5×(0) = -183 ± 50 kJ/mol

SnSe + Bi: no products of lower energy found

PrCl3 + NaCl: no products of lower energy found

SnCl2 + Cd → Sn + CdCl2
Formation energies (kJ/mol): SnCl2 -334; Cd 0; Sn 0; CdCl2 -394.
ΔE = 1×(0) + 1×(-394) − 1×(-334) − 1×(0) = -60 ± 8 kJ/mol

KBr + Tm: no products of lower energy found

As2O3 + ZrO2: no products of lower energy found

GdBr3 + PbBr2: no products of lower energy found

---

Nd2Se3 + Mg = MgSe + 2 NdSe
Formation energies (eV): Nd2Se3 -11.027; Mg 0.000; MgSe -3.044; NdSe -4.323.
ΔE = 1×(-3.044) + 2×(-4.323) − 1×(-11.027) − 1×(0.000) ≈ -0.66 ± 0.2 eV

V2O5 + As2O5 = 2 VAsO5
Formation energies (eV): V2O5 -16.271; As2O5 -9.459; VAsO5 -13.095.
ΔE = 2×(-13.095) − 1×(-16.271) − 1×(-9.459) ≈ -0.46 ± 0.2 eV

ReCl4 + 4 K = Re + 4 KCl
Formation energies (eV): ReCl4 -3.538; K 0.000; Re 0.000; KCl -4.528.
ΔE = 1×(0.000) + 4×(-4.528) − 1×(-3.538) − 4×(0.000) ≈ -14.57 ± 0.18 eV

ThSe2 + 2 Eu = Th + 2 EuSe
Formation energies (eV): ThSe2 -6.065; Eu 0.000; Th 0.000; EuSe -4.732.
ΔE = 1×(0.000) + 2×(-4.732) − 1×(-6.065) − 2×(0.000) ≈ -3.40 ± 0.19 eV

Gd2O3 + Ir: no products of lower energy found

2 CrN + Sr3N2 = Cr + Sr3CrN4
Formation energies (eV): CrN -1.21; Sr3N2 -2.96; Cr 0.00; Sr3CrN4 -7.35.
ΔE = 1×(0.00) + 1×(-7.35) − 2×(-1.21) − 1×(-2.96) = -1.97 ± 0.8 eV